# Mixtures of solids and their lowest-energy products at 0 K (calculated, machine-learned potential)

La2S3 + PbS: no products of lower energy found
2 IrI3 + 3 Zn ⟶ 2 Ir + 3 ZnI2   -5.32 ± 0.2 eV

* * *

Re2O7 + Au2O3: no products of lower energy found
TcS2 + Lu2S3: no products of lower energy found

* * *

ZrO2 + OsO2: no products of lower energy found
8 GeF4 + 8 Pu → 5 Ge + Ge3F8 + 8 PuF3   -55.30 ± 0.8 eV